## Crystal structures (calculated, ±0.07 eV per atom)

### BaGaSn
Space group P-3m1 (No. 164), 6 atoms in the conventional cell
Cell: a = 4.535 Å, c = 10.537 Å
Ba ×2; neighbours 6 Sn at 3.46–4.30 Å, 6 Ga at 3.57 Å, 7 Ba at 4.53–4.87 Å
Ga ×2; neighbours 3 Ga at 2.62 Å, 6 Ba at 3.57 Å
Sn ×2; neighbours 3 Sn at 2.86 Å, 6 Ba at 3.46–4.30 Å
Volume 93.8 Å³ per formula unit, formation energy -1.84 eV per formula unit

### Ti3Pd5
Space group P4/mmm (No. 123), 8 atoms in the conventional cell
Cell: a = 3.259 Å, c = 11.375 Å
Ti ×2; neighbours 9 Pd at 2.61–2.78 Å, 5 Ti at 3.10–3.26 Å
Ti ×1; neighbours 10 Pd at 2.68–2.92 Å, 4 Ti at 3.26 Å
Pd ×2; neighbours 5 Ti at 2.61–2.92 Å, 9 Pd at 2.77–3.26 Å
Pd ×2; neighbours 5 Ti at 2.68–2.77 Å, 9 Pd at 2.73–3.26 Å
Pd ×1; neighbours 6 Pd at 2.77–3.26 Å, 8 Ti at 2.78 Å
Volume 120.8 Å³ per formula unit, formation energy -5.15 eV per formula unit

### Ba3Ac
Space group P6_3/mmc (No. 194), 8 atoms in the conventional cell
Cell: a = 8.532 Å, c = 6.917 Å
Ba ×6; neighbours 8 Ba at 4.17–4.37 Å, 4 Ac at 4.21–4.27 Å
Ac ×2; neighbours 12 Ba at 4.21–4.27 Å
Volume 218.1 Å³ per formula unit, formation energy 0.41 eV per formula unit

### Sr2Au3Ga3
Space group R-3m (No. 166), 24 atoms in the conventional cell
Cell: a = 4.419 Å, c = 32.654 Å
Sr ×6; neighbours 7 Ga at 3.27–3.69 Å, 7 Au at 3.27–3.77 Å, 6 Sr at 4.42 Å
Ga ×3; neighbours 6 Au at 2.62 Å, 6 Sr at 3.69 Å
Ga ×6; neighbours 3 Au at 2.66 Å, 3 Ga at 2.95 Å, 4 Sr at 3.27–3.52 Å
Au ×3; neighbours 6 Ga at 2.66 Å, 6 Sr at 3.77 Å
Au ×6; neighbours 3 Ga at 2.62 Å, 3 Au at 2.83 Å, 4 Sr at 3.27 Å
Volume 184.1 Å³ per formula unit, formation energy -4.02 eV per formula unit

* * *

## Crystal structures (±5 kJ/mol per atom)

### BaSi2O5
Space group Pnma (No. 62), 32 atoms in the conventional cell
Cell: a = 13.487 Å, b = 7.655 Å, c = 4.597 Å
Ba ×4; neighbours 9 O at 2.72–3.03 Å
Si ×8; neighbours 4 O at 1.57–1.64 Å
O ×8; neighbours 2 Si at 1.63 Å, 1 Ba at 2.85 Å
O ×8; neighbours 1 Si at 1.57 Å, 3 Ba at 2.72–3.03 Å
O ×4; neighbours 2 Si at 1.64 Å, 1 Ba at 2.97 Å
Volume 118.7 Å³ per formula unit, formation energy -2566 kJ/mol

---

### K3PdH5
Space group P4/mbm (No. 127), 18 atoms in the conventional cell
Cell: a = 7.267 Å, c = 5.742 Å
K ×2; neighbours 10 H at 2.87–3.14 Å
K ×4; neighbours 8 H at 2.66–2.82 Å
H ×2; neighbours 6 K at 2.66–2.87 Å
H ×8; neighbours 1 Pd at 1.64 Å, 5 K at 2.70–3.14 Å
Pd ×2; neighbours 4 H at 1.64 Å
Volume 151.6 Å³ per formula unit, formation energy -256 kJ/mol
Same arrangement of atoms: Cs3PtH5, Cs3PdH5, Rb3PdH5, K3PtH5

---

### Cr3SbP4O16
Space group Pm (No. 6), 24 atoms in the conventional cell
Cell: a = 4.773 Å, b = 5.715 Å, c = 9.901 Å, β = 90.36 °
Cr ×1; neighbours 6 O at 1.91–2.05 Å
Cr ×1; neighbours 6 O at 1.95–2.04 Å
Cr ×1; neighbours 6 O at 1.91–2.07 Å
Sb ×1; neighbours 6 O at 2.08–2.35 Å
P ×1; neighbours 4 O at 1.50–1.58 Å
P ×1; neighbours 4 O at 1.51–1.58 Å
P ×1; neighbours 4 O at 1.50–1.56 Å
P ×1; neighbours 4 O at 1.49–1.58 Å
O ×1; neighbours 1 P at 1.50 Å, 1 Cr at 2.02 Å
O ×2; neighbours 1 P at 1.58 Å, 1 Cr at 2.04 Å, 1 Sb at 2.23 Å
O ×1; neighbours 1 P at 1.51 Å, 1 Cr at 1.93 Å
O ×1; neighbours 1 P at 1.52 Å, 1 Sb at 2.08 Å
O ×2; neighbours 1 P at 1.58 Å, 2 Cr at 2.05–2.07 Å
O ×1; neighbours 1 P at 1.52 Å, 1 Cr at 1.98 Å
O ×1; neighbours 1 P at 1.50 Å, 1 Cr at 1.91 Å
O ×2; neighbours 1 P at 1.56 Å, 1 Cr at 1.99 Å, 1 Sb at 2.35 Å
O ×1; neighbours 1 P at 1.51 Å, 1 Cr at 1.91 Å
O ×1; neighbours 1 P at 1.51 Å, 1 Cr at 1.95 Å
O ×2; neighbours 1 P at 1.58 Å, 2 Cr at 2.03–2.05 Å
O ×1; neighbours 1 P at 1.49 Å, 1 Sb at 2.28 Å
Volume 270.1 Å³ per formula unit, formation energy -5319 kJ/mol